## BaMg6Zr polymorphs (computed, ±5 kJ/mol)

a) P4/mmm, 212.2 Å³ per formula unit, relative energy 6.2 kJ/mol; a = 6.734 Å, c = 4.679 Å
   Ba (0.500, 0.500, 0.500): 12 Mg at 3.37–3.52 Å, 2 Ba at 4.68 Å, 4 Zr at 4.76 Å
   Mg (0.000, 0.500, 0.500): 8 Mg at 3.35 Å, 2 Ba at 3.37 Å, 2 Zr at 3.37 Å
   Mg (0.777, 0.223, 0.000): 6 Mg at 3.01–3.35 Å, 2 Zr at 3.16 Å, 2 Ba at 3.52 Å
   Zr (0.000, 0.000, 0.500): 12 Mg at 3.16–3.37 Å, 4 Ba at 4.76 Å
b) P-6m2, 204.6 Å³ per formula unit, relative energy 0.0 kJ/mol; a = 6.729 Å, c = 5.216 Å
   Ba (0.333, 0.667, 0.000): 12 Mg at 3.33–3.37 Å, 6 Zr at 4.68 Å, 2 Ba at 5.22 Å
   Mg (0.155, 0.310, 0.500): 6 Mg at 3.13–3.25 Å, 2 Ba at 3.33 Å, 2 Zr at 3.37 Å
   Mg (0.824, 0.649, 0.000): 6 Mg at 3.19–3.25 Å, 2 Zr at 3.19 Å, 2 Ba at 3.37 Å
   Zr (0.667, 0.333, 0.500): 12 Mg at 3.19–3.37 Å, 6 Ba at 4.68 Å


## Ba2ZrC8O19 polymorphs (±5 kcal/mol)

1) P-1, 465.5 Å³ per formula unit, relative energy 0.6 kcal/mol
   Ba: 9 to 11 O at 2.68–3.35 Å
   Zr: 8 O at 2.15–2.23 Å
   C: 2 O at 1.22–1.29 Å, 1 C at 1.54 Å
   O: 0 to 1 C at 1.22–1.29 Å, 0 to 2 Ba at 2.68–3.35 Å, 0 to 1 Zr at 2.15–2.23 Å, 0 to 1 O at 1.21 Å

2) P-1, 467.1 Å³ per formula unit, relative energy 0.0 kcal/mol
   Ba: 9 to 11 O at 2.67–3.45 Å
   Zr: 8 O at 2.15–2.24 Å
   C: 2 O at 1.22–1.29 Å, 1 C at 1.54 Å
   O: 0 to 1 C at 1.22–1.29 Å, 0 to 2 Ba at 2.67–3.45 Å, 0 to 1 Zr at 2.15–2.24 Å, 0 to 1 O at 1.21 Å


## BaZrF6 polymorphs (±7 meV/atom)

a) Cmme, 117.6 Å³ per formula unit, relative energy 4 meV/atom; a = 7.575 Å, b = 11.440 Å, c = 5.427 Å
   Ba (0.000, 0.250, 0.438): 10 F at 2.60–2.91 Å
   Zr (0.750, 0.000, 0.000): 8 F at 2.03–2.21 Å
   F (0.193, 0.127, 0.751): 1 Zr at 2.03 Å, 2 Ba at 2.65–2.91 Å
   F (0.000, 0.934, 0.842): 2 Zr at 2.21 Å, 1 Ba at 2.60 Å
b) P2_1/c, 111.1 Å³ per formula unit, relative energy 0 meV/atom; a = 6.451 Å, b = 9.460 Å, c = 9.129 Å, β = 127.1 °
   Ba (0.912, 0.319, 0.138): 14 F at 2.64–3.52 Å
   Zr (0.379, 0.464, 0.636): 8 F at 1.99–2.63 Å
   F (0.426, 0.105, 0.360): 1 Zr at 1.99 Å, 3 Ba at 2.68–3.48 Å
   F (0.484, 0.123, 0.971): 2 Zr at 2.15–2.24 Å, 2 Ba at 2.88–3.10 Å
   F (0.955, 0.468, 0.615): 2 Zr at 2.08–2.63 Å, 2 Ba at 2.74 Å
   F (0.662, 0.155, 0.788): 1 Zr at 2.01 Å, 2 Ba at 2.68–3.00 Å
   F (0.180, 0.219, 0.029): 1 Zr at 2.02 Å, 2 Ba at 2.64–2.90 Å
   F (0.773, 0.460, 0.822): 1 Zr at 2.03 Å, 3 Ba at 2.79–3.52 Å


## Relaxed crystal structures (±1.2 kcal/mol per atom)

### BaMg14Zr
Space group P-6m2 (No. 187), 16 atoms in the conventional cell
Cell: a = 6.632 Å, c = 10.369 Å
Ba ×1 at 0.6667 0.3333 0.5000; neighbours 12 Mg at 3.32–3.38 Å
Mg ×3 at 0.6629 0.8315 0.0000; neighbours 10 Mg at 3.09–3.35 Å, 2 Zr at 3.32 Å
Mg ×3 at 0.6847 0.8424 0.5000; neighbours 10 Mg at 3.14–3.50 Å, 2 Ba at 3.32 Å
Mg ×6 at 0.8364 0.1636 0.2338; neighbours 10 Mg at 3.09–3.38 Å, 1 Zr at 3.11 Å, 1 Ba at 3.38 Å
Mg ×2 at 0.3333 0.6667 0.2591; neighbours 12 Mg at 3.21–3.33 Å
Zr ×1 at 0.6667 0.3333 0.0000; neighbours 12 Mg at 3.11–3.32 Å
Volume 395.0 Å³ per formula unit, formation energy 34 kcal/mol

---

### LiTaRh2
Space group Fm-3m (No. 225), 16 atoms in the conventional cell
Cell: a = 6.059 Å
Li ×4 at 0.0000 0.0000 0.0000; neighbours 8 Rh at 2.62 Å, 6 Ta at 3.03 Å
Ta ×4 at 0.5000 0.5000 0.5000; neighbours 8 Rh at 2.62 Å, 6 Li at 3.03 Å
Rh ×8 at 0.7500 0.2500 0.2500; neighbours 4 Li at 2.62 Å, 4 Ta at 2.62 Å, 6 Rh at 3.03 Å
Volume 55.6 Å³ per formula unit, formation energy -48 kcal/mol


## BaZrP2O8 polymorphs (±7 meV/atom)

A) P-3m1, 178.3 Å³ per formula unit, energy above the lowest 9 meV/atom; a = 5.248 Å, c = 7.473 Å
   Ba (0.000, 0.000, 0.000): 12 O at 2.91–3.06 Å
   Zr (0.000, 0.000, 0.500): 6 O at 2.05 Å
   P (0.333, 0.667, 0.747): 4 O at 1.50–1.54 Å
   O (0.825, 0.649, 0.327): 1 P at 1.54 Å, 1 Zr at 2.05 Å, 1 Ba at 2.91 Å
   O (0.667, 0.333, 0.052): 1 P at 1.50 Å, 3 Ba at 3.06 Å

B) C2/m, 176.5 Å³ per formula unit, energy above the lowest 0 meV/atom; a = 8.475 Å, b = 5.305 Å, c = 7.867 Å, β = 93.5 °
   Ba (0.500, 0.500, 0.000): 10 O at 2.80–3.17 Å
   Zr (0.000, 0.000, 0.500): 6 O at 2.02–2.09 Å
   P (0.865, 0.500, 0.721): 4 O at 1.51–1.55 Å
   O (0.188, 0.500, 0.100): 1 P at 1.51 Å, 3 Ba at 2.81–3.17 Å
   O (0.967, 0.264, 0.692): 1 P at 1.55 Å, 1 Zr at 2.09 Å, 1 Ba at 2.80 Å
   O (0.731, 0.500, 0.582): 1 P at 1.53 Å, 1 Zr at 2.02 Å


## BaZrO3 polymorphs

1) I4/mcm, 73.1 Å³ per formula unit, energy above the lowest 0 meV/atom
   Ba: 12 O at 2.90–3.02 Å
   Zr: 6 O at 2.09 Å
   O: 2 Zr at 2.09 Å, 4 Ba at 2.96 Å
   O: 2 Zr at 2.09 Å, 4 Ba at 2.90–3.02 Å
2) Pm-3m, 73.2 Å³ per formula unit, energy above the lowest 0 meV/atom
   Ba: 12 O at 2.96 Å
   Zr: 6 O at 2.09 Å
   O: 2 Zr at 2.09 Å, 4 Ba at 2.96 Å


## BaCaZr2O6 polymorphs

a) Cmmm, 139.6 Å³ per formula unit, relative energy 32 meV/atom; a = 8.122 Å, b = 8.250 Å, c = 4.168 Å
   Ba (0.000, 0.000, 0.500): 12 O at 2.68–3.24 Å
   Ca (0.500, 0.000, 0.500): 8 O at 2.61–2.89 Å
   Zr (0.750, 0.250, 0.000): 6 O at 2.07–2.11 Å
   O (0.750, 0.250, 0.500): 2 Zr at 2.08 Å, 2 Ba at 2.89 Å, 2 Ca at 2.89 Å
   O (0.000, 0.204, 0.000): 2 Zr at 2.07 Å, 2 Ba at 2.68 Å
   O (0.306, 0.000, 0.000): 2 Zr at 2.11 Å, 2 Ca at 2.61 Å, 2 Ba at 3.24 Å

b) P4/mmm, 141.8 Å³ per formula unit, relative energy 51 meV/atom; a = 4.140 Å, c = 8.275 Å
   Ba (0.000, 0.000, 0.000): 12 O at 2.93–2.98 Å
   Ca (0.000, 0.000, 0.500): 12 O at 2.87–2.93 Å
   Zr (0.500, 0.500, 0.745): 6 O at 2.03–2.11 Å
   O (0.000, 0.500, 0.740): 2 Zr at 2.07 Å, 2 Ca at 2.87 Å, 2 Ba at 2.98 Å
   O (0.500, 0.500, 0.500): 2 Zr at 2.03 Å, 4 Ca at 2.93 Å
   O (0.500, 0.500, 0.000): 2 Zr at 2.11 Å, 4 Ba at 2.93 Å

c) Imm2, 138.1 Å³ per formula unit, relative energy 0 meV/atom; a = 5.844 Å, b = 8.145 Å, c = 5.801 Å
   Ba (0.500, 0.000, 0.998): 12 O at 2.57–3.23 Å
   Ca (0.500, 0.500, 0.024): 7 O at 2.43–2.96 Å
   Zr (0.000, 0.249, 0.002): 6 O at 2.07–2.12 Å
   O (0.000, 0.000, 0.105): 2 Zr at 2.12 Å, 1 Ca at 2.43 Å, 2 Ba at 2.99 Å
   O (0.000, 0.500, 0.942): 2 Zr at 2.07 Å, 2 Ba at 2.57–3.23 Å, 2 Ca at 2.96 Å
   O (0.734, 0.705, 0.232): 2 Zr at 2.08–2.11 Å, 1 Ca at 2.47 Å, 2 Ba at 2.75–3.08 Å


## BaMg14Zr polymorphs (±10 kJ/mol)

A) Amm2, 392.6 Å³ per formula unit, relative energy 24.7 kJ/mol
   Ba: 14 Mg at 3.21–4.37 Å, 2 Zr at 3.27 Å
   Mg: 8 to 12 Mg at 3.06–3.47 Å, 0 to 2 Zr at 3.08–3.54 Å, 0 to 2 Ba at 3.21–4.37 Å
   Zr: 10 Mg at 3.08–3.54 Å, 2 Ba at 3.27 Å

B) P-6m2, 395.0 Å³ per formula unit, relative energy 0.0 kJ/mol
   Ba: 12 Mg at 3.32–3.38 Å
   Mg: 10 to 12 Mg at 3.09–3.50 Å, 0 to 2 Zr at 3.11–3.32 Å, 0 to 2 Ba at 3.32–3.38 Å
   Zr: 12 Mg at 3.11–3.32 Å